Crystal structure (calculated, machine-learned potential, ±0.05 eV per atom)

MnH10CNCl3O2
Space group P2_1/c (No. 14), 72 atoms in the conventional cell
Cell: a = 7.767 Å, b = 8.984 Å, c = 11.453 Å, β = 90.70 °
Mn ×4 at 0.5357 0.4934 0.7522; neighbours 2 O at 2.22–2.24 Å, 4 Cl at 2.50–2.53 Å
H ×4 at 0.6785 0.4802 0.4462; neighbours 1 O at 0.98 Å
H ×4 at 0.2974 0.8347 0.1257; neighbours 1 O at 0.98 Å
H ×4 at 0.1487 0.0880 0.1834; neighbours 1 N at 1.03 Å
H ×4 at 0.6774 0.9901 0.5517; neighbours 1 O at 0.97 Å
H ×4 at 0.0893 0.3195 0.0730; neighbours 1 C at 1.08 Å
H ×4 at 0.9304 0.3218 0.5527; neighbours 1 C at 1.08 Å
H ×4 at 0.1339 0.2375 0.2672; neighbours 1 N at 1.03 Å
H ×4 at 0.3415 0.1740 0.4077; neighbours 1 O at 0.97 Å
H ×4 at 0.0288 0.6193 0.2397; neighbours 1 N at 1.03 Å
H ×4 at 0.1092 0.8283 0.3511; neighbours 1 C at 1.09 Å
C ×4 at 0.9889 0.2449 0.6142; neighbours 3 H at 1.08 Å, 1 N at 1.48 Å
N ×4 at 0.9341 0.6687 0.2881; neighbours 3 H at 1.03 Å, 1 C at 1.48 Å
Cl ×4 at 0.2386 0.8967 0.6103; neighbours 1 Mn at 2.50 Å
Cl ×4 at 0.4880 0.2549 0.1518; neighbours 2 Mn at 2.52 Å
Cl ×4 at 0.2425 0.4161 0.3876; neighbours 1 Mn at 2.50 Å
O ×4 at 0.3179 0.9417 0.1334; neighbours 2 H at 0.98 Å, 1 Mn at 2.24 Å
O ×4 at 0.6634 0.9279 0.6206; neighbours 2 H at 0.97 Å, 1 Mn at 2.22 Å
Volume 199.8 Å³ per formula unit, formation energy -16.19 eV per formula unit

---

Crystal structures (±5 kJ/mol per atom)

### K2TiGeP2O10
Space group Pna2_1 (No. 33), 64 atoms in the conventional cell
Cell: a = 12.498 Å, b = 6.398 Å, c = 10.257 Å
K ×4 at 0.6038 0.6956 0.5839; neighbours 9 O at 2.64–3.02 Å
K ×4 at 0.6170 0.2797 0.3345; neighbours 9 O at 2.67–3.33 Å
Ti ×4 at 0.6326 0.9988 0.0237; neighbours 6 O at 1.80–2.06 Å
Ge ×4 at 0.7544 0.7546 0.2717; neighbours 6 O at 1.80–1.97 Å
P ×4 at 0.6845 0.5039 0.0249; neighbours 4 O at 1.53–1.55 Å
P ×4 at 0.5015 0.8332 0.2755; neighbours 4 O at 1.52–1.55 Å
O ×4 at 0.6142 0.6928 0.9943; neighbours 1 P at 1.53 Å, 1 Ti at 1.99 Å, 1 K at 3.33 Å
O ×4 at 0.6009 0.6910 0.2891; neighbours 1 P at 1.55 Å, 1 Ge at 1.97 Å, 2 K at 2.68–3.02 Å
O ×4 at 0.7614 0.5479 0.1397; neighbours 1 P at 1.55 Å, 1 Ge at 1.89 Å, 2 K at 2.87–3.19 Å
O ×4 at 0.8841 0.8141 0.5594; neighbours 1 P at 1.53 Å, 1 Ti at 2.06 Å, 2 K at 2.76–2.83 Å
O ×4 at 0.9043 0.8125 0.2554; neighbours 1 P at 1.54 Å, 1 Ge at 1.92 Å, 1 K at 3.02 Å
O ×4 at 0.7287 0.9566 0.1535; neighbours 1 Ge at 1.80 Å, 1 Ti at 1.81 Å, 2 K at 2.69–3.11 Å
O ×4 at 0.7417 0.9557 0.4082; neighbours 1 P at 1.54 Å, 1 Ge at 1.91 Å, 2 K at 2.70–3.00 Å
O ×4 at 0.5134 0.9845 0.1619; neighbours 1 P at 1.52 Å, 1 Ti at 2.06 Å, 2 K at 2.64–2.89 Å
O ×4 at 0.9915 0.5400 0.4012; neighbours 1 P at 1.53 Å, 1 Ti at 2.01 Å, 2 K at 2.67–2.89 Å
O ×4 at 0.7738 0.5545 0.3951; neighbours 1 Ti at 1.80 Å, 1 Ge at 1.82 Å, 2 K at 2.70–3.01 Å
Volume 205.0 Å³ per formula unit, formation energy -4095 kJ/mol

### Ca8Al3
Space group P-1 (No. 2), 22 atoms in the conventional cell
Cell: a = 9.455 Å, b = 9.535 Å, c = 9.613 Å, α = 98.97 °, β = 101.21 °, γ = 119.66 °
Ca ×2 at 0.5309 0.7008 0.6502; neighbours 4 Al at 3.24–3.54 Å, 9 Ca at 3.43–4.13 Å
Ca ×2 at 0.0804 0.2302 0.1067; neighbours 4 Al at 3.13–3.59 Å, 9 Ca at 3.57–4.25 Å
Ca ×2 at 0.8780 0.4013 0.6488; neighbours 4 Al at 3.17–3.62 Å, 9 Ca at 3.43–4.12 Å
Ca ×2 at 0.3324 0.8789 0.1103; neighbours 4 Al at 3.19–3.67 Å, 9 Ca at 3.52–4.09 Å
Ca ×2 at 0.9591 0.0607 0.6694; neighbours 3 Al at 3.32–3.65 Å, 11 Ca at 3.64–4.13 Å
Ca ×2 at 0.7012 0.4977 0.1096; neighbours 4 Al at 3.19–3.59 Å, 9 Ca at 3.53–4.27 Å
Ca ×2 at 0.7751 0.1529 0.2996; neighbours 3 Al at 3.24–3.42 Å, 10 Ca at 3.43–4.27 Å
Ca ×2 at 0.5462 0.7122 0.2981; neighbours 3 Al at 3.25–3.37 Å, 10 Ca at 3.43–4.25 Å
Al ×1 at 0.0000 0.5000 0.0000; neighbours 8 Ca at 3.17–3.27 Å
Al ×1 at 0.5000 0.0000 0.5000; neighbours 10 Ca at 3.37–3.52 Å
Al ×2 at 0.1729 0.3378 0.5005; neighbours 10 Ca at 3.24–3.62 Å
Al ×2 at 0.6766 0.8404 0.0270; neighbours 10 Ca at 3.13–3.67 Å
Volume 352.8 Å³ per formula unit, formation energy -162 kJ/mol

### Li6Fe3Nb3O16
Space group P1 (No. 1), 28 atoms in the conventional cell
Cell: a = 5.886 Å, b = 5.983 Å, c = 9.487 Å, α = 88.42 °, β = 89.52 °, γ = 60.64 °
Li ×1 at 0.2178 0.4251 0.5403; neighbours 4 O at 1.91–2.02 Å
Li ×1 at 0.2349 0.3620 0.9003; neighbours 4 O at 1.94–2.08 Å
Li ×1 at 0.1746 0.9118 0.9696; neighbours 6 O at 1.93–2.23 Å
Li ×1 at 0.7995 0.0754 0.4626; neighbours 6 O at 1.92–2.34 Å
Li ×1 at 0.7845 0.6064 0.0455; neighbours 4 O at 1.93–2.05 Å
Li ×1 at 0.7701 0.6030 0.3926; neighbours 4 O at 1.98–2.22 Å
Nb ×1 at 0.2884 0.1094 0.2416; neighbours 6 O at 1.87–2.14 Å
Nb ×1 at 0.2119 0.9263 0.6730; neighbours 6 O at 1.86–2.23 Å
Nb ×1 at 0.6835 0.4019 0.7352; neighbours 6 O at 1.84–2.20 Å
Fe ×1 at 0.3065 0.5974 0.2147; neighbours 6 O at 1.80–2.18 Å
Fe ×1 at 0.7848 0.1041 0.1848; neighbours 6 O at 1.82–2.32 Å
Fe ×1 at 0.7231 0.8853 0.7353; neighbours 6 O at 1.93–2.20 Å
O ×1 at 0.0173 0.7743 0.6013; neighbours 1 Nb at 1.92 Å, 2 Li at 1.93–2.06 Å, 1 Fe at 1.98 Å
O ×1 at 0.6258 0.3993 0.3026; neighbours 2 Fe at 1.85–1.93 Å, 2 Li at 2.01–2.24 Å
O ×1 at 0.4309 0.2662 0.0927; neighbours 2 Fe at 2.01–2.12 Å, 1 Nb at 2.06 Å, 1 Li at 2.08 Å
O ×1 at 0.1352 0.9414 0.3395; neighbours 1 Nb at 1.87 Å, 1 Li at 2.09 Å, 2 Fe at 2.18–2.32 Å
O ×1 at 0.8984 0.0620 0.8239; neighbours 2 Nb at 1.96–2.16 Å, 1 Li at 1.97 Å, 1 Fe at 2.01 Å
O ×1 at 0.5624 0.2260 0.6154; neighbours 2 Li at 1.91 Å, 1 Nb at 1.93 Å, 1 Fe at 2.08 Å
O ×1 at 0.1518 0.4334 0.3312; neighbours 1 Nb at 1.92 Å, 1 Fe at 1.95 Å, 2 Li at 2.02–2.05 Å
O ×1 at 0.6359 0.9583 0.3174; neighbours 1 Nb at 1.92 Å, 1 Fe at 1.94 Å, 2 Li at 1.98–2.01 Å
O ×1 at 0.9851 0.7858 0.1098; neighbours 2 Fe at 1.84–1.93 Å, 2 Li at 2.05–2.08 Å
O ×1 at 0.0134 0.2489 0.5887; neighbours 2 Nb at 1.86–2.20 Å, 2 Li at 1.99–2.34 Å
O ×1 at 0.3716 0.0279 0.8179; neighbours 2 Li at 1.94–2.15 Å, 1 Nb at 1.94 Å, 1 Fe at 1.97 Å
O ×1 at 0.8587 0.5601 0.8368; neighbours 1 Fe at 1.93 Å, 1 Nb at 1.98 Å, 2 Li at 2.02 Å
O ×1 at 0.5552 0.7170 0.5952; neighbours 2 Nb at 1.93–2.09 Å, 1 Fe at 2.20 Å, 1 Li at 2.22 Å
O ×1 at 0.4342 0.7734 0.1180; neighbours 1 Fe at 1.80 Å, 2 Li at 1.93 Å, 1 Nb at 2.14 Å
O ×1 at 0.3664 0.5885 0.8216; neighbours 2 Nb at 1.84–2.23 Å, 2 Li at 1.99–2.23 Å
O ×1 at 0.9785 0.2299 0.1006; neighbours 1 Fe at 1.82 Å, 2 Li at 2.02–2.11 Å, 1 Nb at 2.08 Å
Volume 291.1 Å³ per formula unit, formation energy -5967 kJ/mol

### RbMg14BO15
Space group P1 (No. 1), 31 atoms in the conventional cell
Cell: a = 4.295 Å, b = 8.528 Å, c = 8.620 Å, α = 90.70 °, β = 90.43 °, γ = 90.11 °
Rb ×1 at 0.9935 0.9384 0.9825; neighbours 9 O at 2.33–3.48 Å
Mg ×1 at 0.9991 0.0080 0.5036; neighbours 5 O at 2.02–2.23 Å
Mg ×1 at 0.9949 0.4983 0.4889; neighbours 6 O at 1.96–2.15 Å
Mg ×1 at 0.4880 0.2680 0.0003; neighbours 6 O at 1.90–2.38 Å
Mg ×1 at 0.4874 0.7062 0.0019; neighbours 5 O at 1.91–2.39 Å
Mg ×1 at 0.4992 0.2505 0.4969; neighbours 6 O at 2.08–2.21 Å
Mg ×1 at 0.5002 0.7600 0.4914; neighbours 6 O at 2.07–2.37 Å
Mg ×1 at 0.4976 0.0208 0.7487; neighbours 4 O at 2.12–2.36 Å
Mg ×1 at 0.5035 0.5027 0.7301; neighbours 5 O at 2.00–2.16 Å
Mg ×1 at 0.4980 0.0102 0.2437; neighbours 6 O at 2.08–2.21 Å
Mg ×1 at 0.4841 0.4945 0.2574; neighbours 6 O at 2.00–2.23 Å
Mg ×1 at 0.0013 0.2755 0.7479; neighbours 5 O at 1.97–2.30 Å
Mg ×1 at 0.0030 0.7302 0.7290; neighbours 5 O at 1.93–2.56 Å
Mg ×1 at 0.9988 0.2427 0.2518; neighbours 6 O at 2.07–2.23 Å
Mg ×1 at 0.9989 0.7520 0.2572; neighbours 6 O at 2.02–2.29 Å
B ×1 at 0.9241 0.4896 0.0587; neighbours 4 O at 1.46–1.62 Å
O ×1 at 0.0011 0.5040 0.7167; neighbours 5 Mg at 1.93–2.16 Å
O ×1 at 0.9983 0.0011 0.2697; neighbours 5 Mg at 2.02–2.16 Å, 1 Rb at 2.53 Å
O ×1 at 0.9879 0.4963 0.2446; neighbours 1 B at 1.62 Å, 5 Mg at 2.11–2.18 Å
O ×1 at 0.5019 0.2688 0.7461; neighbours 6 Mg at 2.00–2.19 Å
O ×1 at 0.5039 0.7444 0.7660; neighbours 6 Mg at 2.06–2.37 Å, 2 Rb at 3.24–3.32 Å
O ×1 at 0.4976 0.2537 0.2559; neighbours 6 Mg at 2.05–2.21 Å
O ×1 at 0.5004 0.7547 0.2384; neighbours 6 Mg at 2.08–2.23 Å, 2 Rb at 3.46–3.48 Å
O ×1 at 0.4950 0.0450 0.9965; neighbours 3 Mg at 1.90–2.16 Å, 2 Rb at 2.33 Å
O ×1 at 0.5886 0.4902 0.0304; neighbours 1 B at 1.46 Å, 3 Mg at 1.91–2.01 Å
O ×1 at 0.4998 0.0023 0.4995; neighbours 6 Mg at 2.07–2.21 Å
O ×1 at 0.4957 0.5097 0.4890; neighbours 6 Mg at 2.00–2.21 Å
O ×1 at 0.0275 0.3308 0.0100; neighbours 1 B at 1.48 Å, 4 Mg at 2.05–2.38 Å, 1 Rb at 3.35 Å
O ×1 at 0.0314 0.6465 0.0128; neighbours 1 B at 1.47 Å, 4 Mg at 2.03–2.56 Å, 1 Rb at 2.51 Å
O ×1 at 0.9992 0.2579 0.4929; neighbours 6 Mg at 2.05–2.20 Å
O ×1 at 0.9999 0.7468 0.4914; neighbours 6 Mg at 2.02–2.23 Å
Volume 315.7 Å³ per formula unit, formation energy -8048 kJ/mol